Relaxed crystal structures (computed, ±1.2 kcal/mol per atom)

K3GdAs2S8
Space group C2/c (No. 15), 56 atoms in the conventional cell
Cell: a = 10.288 Å, b = 18.617 Å, c = 8.758 Å, β = 116.76 °
K ×4 at 0.0000 0.9947 0.2500; neighbours 8 S at 3.17–3.47 Å
K ×4 at 0.5000 0.0000 0.0000; neighbours 8 S at 3.11–3.73 Å
K ×4 at 0.5000 0.7633 0.7500; neighbours 8 S at 3.20–3.39 Å
Gd ×4 at 0.5000 0.7431 0.2500; neighbours 8 S at 2.79–3.06 Å
As ×8 at 0.2184 0.8770 0.1031; neighbours 4 S at 2.12–2.17 Å
S ×8 at 0.2539 0.9897 0.1270; neighbours 1 As at 2.12 Å, 4 K at 3.11–3.24 Å
S ×8 at 0.5137 0.6436 0.0198; neighbours 1 As at 2.17 Å, 1 Gd at 2.79 Å, 3 K at 3.20–3.47 Å
S ×8 at 0.2002 0.6729 0.0610; neighbours 1 As at 2.17 Å, 2 Gd at 3.01–3.06 Å, 2 K at 3.39–3.73 Å
S ×8 at 0.6832 0.8232 0.1516; neighbours 1 As at 2.16 Å, 1 Gd at 2.82 Å, 3 K at 3.35–3.73 Å
Volume 374.5 Å³ per formula unit, formation energy -351 kcal/mol

GdNi2As2
Space group I4/mmm (No. 139), 10 atoms in the conventional cell
Cell: a = 4.022 Å, c = 9.823 Å
Gd ×2 at 0.0000 0.0000 0.0000; neighbours 10 As at 3.11–3.65 Å, 8 Ni at 3.17 Å, 4 Gd at 4.02 Å
Ni ×4 at 0.0000 0.5000 0.2500; neighbours 4 As at 2.34 Å, 4 Ni at 2.84 Å, 4 Gd at 3.17 Å
As ×4 at 0.0000 0.0000 0.3714; neighbours 4 Ni at 2.34 Å, 1 As at 2.53 Å, 5 Gd at 3.11–3.65 Å
Volume 79.4 Å³ per formula unit, formation energy -103 kcal/mol
Same arrangement of atoms: PrRu2P2, CePd2As2, YbCo2Ge2, HoCo2Si2

GdNiAs
Space group P-6m2 (No. 187), 3 atoms in the conventional cell
Cell: a = 4.044 Å, c = 3.896 Å
Gd ×1 at 0.0000 0.0000 0.0000; neighbours 6 Ni at 3.04 Å, 6 As at 3.04 Å, 8 Gd at 3.90–4.04 Å
Ni ×1 at 0.3333 0.6667 0.5000; neighbours 3 As at 2.33 Å, 6 Gd at 3.04 Å
As ×1 at 0.6667 0.3333 0.5000; neighbours 3 Ni at 2.33 Å, 6 Gd at 3.04 Å
Volume 55.2 Å³ per formula unit, formation energy -82 kcal/mol
Same arrangement of atoms: SmPtP, GdCuSi, LiBaAs, TbNiAs